Relaxed crystal structure (computed, machine-learned potential, ±0.03 eV/atom)

### Cd2Bi2Te3Se3
Space group R3m (No. 160), 30 atoms in the conventional cell
Cell: a = 4.096 Å, c = 57.229 Å
Cd ×3 at 0.6667 0.3333 0.0290
Cd ×3 at 0.0000 0.0000 0.1977
Bi ×3 at 0.6667 0.3333 0.1359
Bi ×3 at 0.0000 0.0000 0.3010
Te ×3 at 0.3333 0.6667 0.0598
Te ×3 at 0.6667 0.3333 0.2280
Te ×3 at 0.0000 0.0000 0.1029
Se ×3 at 0.3333 0.6667 0.2732
Se ×3 at 0.0000 0.0000 0.0023
Se ×3 at 0.3333 0.6667 0.1702
Volume 277.2 Å³ per formula unit, formation energy -0.238 eV/atom

* * *

Relaxed crystal structures

### Li4FeBiTe2O12
Space group P1 (No. 1), 20 atoms in the conventional cell
Cell: a = 5.104 Å, b = 5.382 Å, c = 7.435 Å, α = 85.73 °, β = 89.98 °, γ = 89.83 °
Li ×1 at 0.5049 0.0998 0.3128; neighbours 6 O at 1.98–2.23 Å
Li ×1 at 0.4973 0.0836 0.7625; neighbours 6 O at 1.89–2.48 Å
Li ×1 at 0.9936 0.5448 0.7550; neighbours 4 O at 1.89–2.40 Å
Li ×1 at 0.0039 0.5549 0.3062; neighbours 6 O at 1.93–2.43 Å
Fe ×1 at 0.5011 0.5192 0.5029; neighbours 6 O at 1.94–2.11 Å
Bi ×1 at 0.9994 0.0005 0.0050; neighbours 6 O at 2.02–2.10 Å
Te ×1 at 0.9999 0.0015 0.5008; neighbours 6 O at 1.88–1.96 Å
Te ×1 at 0.5001 0.5006 0.0002; neighbours 6 O at 1.87–1.96 Å
O ×1 at 0.6537 0.1734 0.0659; neighbours 1 Te at 1.95 Å, 2 Li at 2.00–2.48 Å, 1 Bi at 2.06 Å
O ×1 at 0.3041 0.1786 0.5515; neighbours 1 Te at 1.88 Å, 2 Li at 1.89–2.12 Å, 1 Fe at 2.10 Å
O ×1 at 0.8062 0.2931 0.4345; neighbours 1 Te at 1.89 Å, 2 Li at 1.93–2.10 Å, 1 Fe at 2.06 Å
O ×1 at 0.1972 0.3189 0.9146; neighbours 2 Li at 1.93–2.33 Å, 1 Te at 1.96 Å, 1 Bi at 2.06 Å
O ×1 at 0.3708 0.4875 0.2356; neighbours 1 Te at 1.87 Å, 2 Li at 1.98–2.23 Å, 1 Fe at 2.11 Å
O ×1 at 0.6267 0.4703 0.7623; neighbours 1 Te at 1.90 Å, 2 Li at 1.92–2.19 Å, 1 Fe at 2.03 Å
O ×1 at 0.8245 0.6529 0.0650; neighbours 1 Te at 1.93 Å, 1 Li at 2.05 Å, 1 Bi at 2.09 Å
O ×1 at 0.1734 0.6880 0.5499; neighbours 2 Li at 1.89–2.18 Å, 1 Te at 1.91 Å, 1 Fe at 1.94 Å
O ×1 at 0.7079 0.8125 0.4268; neighbours 1 Te at 1.91 Å, 1 Fe at 1.95 Å, 2 Li at 1.99–2.28 Å
O ×1 at 0.3276 0.8051 0.9175; neighbours 1 Te at 1.92 Å, 1 Li at 2.02 Å, 1 Bi at 2.10 Å
O ×1 at 0.1473 0.9845 0.2579; neighbours 1 Te at 1.96 Å, 2 Li at 1.98–2.43 Å, 1 Bi at 2.02 Å
O ×1 at 0.8603 0.9727 0.7445; neighbours 1 Te at 1.94 Å, 2 Li at 1.95–2.40 Å, 1 Bi at 2.08 Å
Volume 203.7 Å³ per formula unit, formation energy -1.564 eV/atom

### GdZr3F15
Space group C2/c (No. 15), 76 atoms in the conventional cell
Cell: a = 10.421 Å, b = 12.383 Å, c = 8.090 Å, β = 105.99 °
Gd ×4 at 0.5000 0.1778 0.2500; neighbours 8 F at 2.25–2.32 Å
Zr ×4 at 0.5000 0.7543 0.2500; neighbours 6 F at 1.98–2.04 Å
Zr ×8 at 0.7891 0.0325 0.6745; neighbours 8 F at 2.01–2.30 Å
F ×8 at 0.1651 0.9837 0.0545; neighbours 2 Zr at 2.12 Å
F ×8 at 0.6283 0.0634 0.1456; neighbours 1 Zr at 2.01 Å, 1 Gd at 2.26 Å
F ×8 at 0.3459 0.6886 0.6823; neighbours 1 Zr at 2.02 Å, 1 Gd at 2.27 Å
F ×8 at 0.4730 0.7440 0.9984; neighbours 1 Zr at 1.98 Å, 1 Gd at 2.32 Å
F ×8 at 0.3592 0.8688 0.2221; neighbours 2 Zr at 2.01–2.30 Å
F ×8 at 0.8596 0.1363 0.2219; neighbours 2 Zr at 2.04–2.21 Å
F ×4 at 0.5000 0.4688 0.2500; neighbours 2 Zr at 2.11 Å
F ×8 at 0.6512 0.8989 0.9723; neighbours 1 Zr at 2.04 Å, 1 Gd at 2.25 Å
Volume 250.9 Å³ per formula unit, formation energy -4.060 eV/atom

### Na2ScNb3Si4S2O24
Space group P1 (No. 1), 108 atoms in the conventional cell
Cell: a = 8.756 Å, b = 8.762 Å, c = 22.299 Å, α = 89.25 °, β = 89.87 °, γ = 60.19 °
Na: neighbours 5 to 6 O at 2.24–2.71 Å
Sc: neighbours 6 O at 1.94–2.30 Å
Nb: neighbours 6 O at 1.81–2.27 Å
Si: neighbours 4 O at 1.56–1.70 Å
S: neighbours 4 O at 1.44–1.50 Å
O: neighbours 0 to 1 Si at 1.56–1.70 Å, 0 to 1 Nb at 1.81–2.27 Å, 0 to 1 S at 1.44–1.50 Å, 0 to 1 Sc at 1.94–2.30 Å, 0 to 1 Na at 2.24–2.71 Å
Volume 494.7 Å³ per formula unit, formation energy -2.679 eV/atom

### NaNd2OsO6
Space group P2_1/c (No. 14), 20 atoms in the conventional cell
Cell: a = 5.480 Å, b = 5.902 Å, c = 9.511 Å, β = 124.09 °
Na ×2 at 0.0000 0.5000 0.0000; neighbours 6 O at 2.25–2.31 Å
Nd ×4 at 0.7744 0.0722 0.7533; neighbours 8 O at 2.31–2.89 Å
Os ×2 at 0.5000 0.5000 0.5000; neighbours 6 O at 1.96 Å
O ×4 at 0.7332 0.7174 0.0699; neighbours 1 Os at 1.98 Å, 1 Na at 2.31 Å, 3 Nd at 2.36–2.89 Å
O ×4 at 0.6104 0.0529 0.2324; neighbours 1 Os at 1.96 Å, 1 Na at 2.25 Å, 2 Nd at 2.31–2.35 Å
O ×4 at 0.8476 0.3271 0.5525; neighbours 1 Os at 1.96 Å, 1 Na at 2.27 Å, 3 Nd at 2.35–2.71 Å
Volume 127.4 Å³ per formula unit, formation energy -2.621 eV/atom

### PtP4IO10
Space group P1 (No. 1), 64 atoms in the conventional cell
Cell: a = 7.638 Å, b = 9.363 Å, c = 15.259 Å, α = 86.17 °, β = 88.67 °, γ = 76.64 °
P: neighbours 3 to 4 O at 1.44–1.66 Å, 0 to 1 I at 2.53–2.72 Å, 0 to 1 Pt at 2.22–2.24 Å
Pt: neighbours 2 to 3 O at 2.07–2.21 Å, 1 P at 2.22–2.24 Å, 0 to 2 I at 2.57–2.72 Å
I: neighbours 1 to 2 Pt at 2.57–2.72 Å, 0 to 1 P at 2.53–2.72 Å, 0 to 1 O at 2.13 Å
O: neighbours 1 to 2 P at 1.44–1.66 Å, 0 to 1 Pt at 2.07–2.21 Å, 0 to 1 I at 2.13 Å
Volume 264.8 Å³ per formula unit, formation energy -1.764 eV/atom

### CeSe2
Space group P4/nmm (No. 129), 6 atoms in the conventional cell, origin choice 2
Cell: a = 4.148 Å, c = 8.503 Å
Ce ×2 at 0.2500 0.2500 0.7254; neighbours 9 Se at 3.04–3.12 Å
Se ×2 at 0.2500 0.2500 0.3665; neighbours 5 Ce at 3.04–3.05 Å
Se ×2 at 0.2500 0.7500 0.0000; neighbours 4 Ce at 3.12 Å
Volume 73.1 Å³ per formula unit, formation energy -1.934 eV/atom
Same arrangement of atoms: YbS2, NdS2, EuS2, LaS2